Relaxed crystal structures (computed, ±0.05 eV/atom)

### Mg14NbCo
Space group Pm (No. 6), 16 atoms in the conventional cell
Cell: a = 6.190 Å, b = 9.903 Å, c = 6.203 Å, β = 117.81 °
Mg ×1 at 0.8286 0.5000 0.1599
Mg ×1 at 0.8313 0.5000 0.6624
Mg ×1 at 0.3496 0.0000 0.6568
Mg ×1 at 0.3389 0.5000 0.6646
Mg ×1 at 0.3343 0.0000 0.1395
Mg ×1 at 0.3275 0.5000 0.1662
Mg ×2 at 0.6877 0.2217 0.8533
Mg ×2 at 0.6583 0.2405 0.3360
Mg ×2 at 0.1416 0.2305 0.3318
Mg ×2 at 0.1595 0.2484 0.8303
Nb ×1 at 0.8547 0.0000 0.6212
Co ×1 at 0.8406 0.0000 0.2268
Volume 336.3 Å³ per formula unit, formation energy 0.110 eV/atom

### Mg6NbCo
Space group Pm (No. 6), 8 atoms in the conventional cell
Cell: a = 5.877 Å, b = 4.589 Å, c = 5.961 Å, β = 106.81 °
Mg ×1 at 0.6575 0.0000 0.9483
Mg ×1 at 0.1294 0.0000 0.6922
Mg ×1 at 0.8847 0.5000 0.2802
Mg ×1 at 0.3486 0.5000 0.0925
Mg ×1 at 0.3644 0.5000 0.5708
Mg ×1 at 0.8606 0.5000 0.7639
Nb ×1 at 0.5893 0.0000 0.4223
Co ×1 at 0.1654 0.0000 0.2297
Volume 153.9 Å³ per formula unit, formation energy 0.203 eV/atom

### MgNbCo2
Space group Fm-3m (No. 225), 16 atoms in the conventional cell
Cell: a = 6.040 Å
Mg ×4 at 0.5000 0.0000 0.0000
Nb ×4 at 0.5000 0.0000 0.5000
Co ×8 at 0.2500 0.2500 0.7500
Volume 55.1 Å³ per formula unit, formation energy −0.084 eV/atom
Same arrangement of atoms: Ho2RhCu, CrCo2Ge, MgTiAu2, TaOs2Al

### MgCo2Nb4O12
Space group P2 (No. 3), 19 atoms in the conventional cell
Cell: a = 4.848 Å, b = 8.694 Å, c = 4.996 Å, β = 90.07 °
Mg ×1 at 0.5000 0.1850 0.5000
Nb ×1 at 0.5000 0.9913 0.0000
Nb ×1 at 0.5000 0.3642 0.0000
Nb ×1 at 0.0000 0.8581 0.5000
Nb ×1 at 0.0000 0.5131 0.5000
Co ×1 at 0.5000 0.6915 0.0000
Co ×1 at 0.0000 0.1658 0.5000
O ×2 at 0.7413 0.8530 0.1912
O ×2 at 0.7005 0.1790 0.1666
O ×2 at 0.7311 0.5043 0.1880
O ×2 at 0.2525 0.0118 0.3213
O ×2 at 0.1995 0.6777 0.3303
O ×2 at 0.2425 0.3469 0.3242
Volume 210.6 Å³ per formula unit, formation energy −2.439 eV/atom

* * *

Relaxed crystal structures (±5 kJ/mol per atom)

### MgCo2Nb4O12
Space group P1 (No. 1), 19 atoms in the conventional cell
Cell: a = 5.642 Å, b = 5.867 Å, c = 7.343 Å, α = 68.68 °, β = 72.10 °, γ = 75.70 °
Mg ×1 at 0.6611 0.1524 0.3437; neighbours 6 O at 1.93–2.17 Å
Nb ×1 at 0.0156 0.0079 0.9965; neighbours 6 O at 1.93–2.18 Å, 1 Nb at 2.74 Å
Nb ×1 at 0.6520 0.6554 0.3190; neighbours 6 O at 1.92–2.22 Å
Nb ×1 at 0.3181 0.3183 0.6884; neighbours 6 O at 1.96–2.17 Å, 1 Nb at 2.74 Å
Nb ×1 at 0.6744 0.6708 0.8151; neighbours 6 O at 1.87–2.15 Å
Co ×1 at 0.2691 0.3585 0.1620; neighbours 6 O at 1.97–2.50 Å
Co ×1 at 0.0617 0.9755 0.5158; neighbours 6 O at 1.97–2.48 Å
O ×1 at 0.2877 0.2141 0.4726; neighbours 1 Nb at 1.96 Å, 2 Co at 2.00–2.15 Å, 1 Mg at 2.03 Å
O ×1 at 0.0136 0.6489 0.1888; neighbours 2 Nb at 1.97–2.07 Å, 1 Co at 1.97 Å
O ×1 at 0.6216 0.0045 0.1611; neighbours 1 Mg at 1.93 Å, 2 Nb at 1.95–2.18 Å, 1 Co at 2.50 Å
O ×1 at 0.9005 0.8703 0.8183; neighbours 2 Nb at 1.94–2.08 Å, 1 Co at 2.05 Å
O ×1 at 0.4222 0.4553 0.8603; neighbours 2 Nb at 2.00 Å, 1 Co at 2.03 Å
O ×1 at 0.7049 0.3213 0.5136; neighbours 1 Mg at 1.95 Å, 2 Nb at 1.98–2.17 Å, 1 Co at 2.48 Å
O ×1 at 0.3110 0.6811 0.4899; neighbours 2 Nb at 1.95–2.10 Å, 1 Co at 1.97 Å
O ×1 at 0.5899 0.5218 0.1384; neighbours 2 Nb at 1.92–2.15 Å, 1 Mg at 2.17 Å, 1 Co at 2.18 Å
O ×1 at 0.0396 0.1127 0.2102; neighbours 1 Nb at 1.93 Å, 2 Co at 2.04–2.12 Å, 1 Mg at 2.05 Å
O ×1 at 0.9379 0.3710 0.8241; neighbours 3 Nb at 2.00–2.07 Å
O ×1 at 0.3821 0.9402 0.8627; neighbours 3 Nb at 2.01–2.12 Å
O ×1 at 0.7332 0.7951 0.5338; neighbours 2 Nb at 1.87–2.22 Å, 1 Mg at 2.08 Å, 1 Co at 2.30 Å
Volume 212.9 Å³ per formula unit, formation energy −4496 kJ/mol

### MgNd4Co
Space group F-43m (No. 216), 96 atoms in the conventional cell
Cell: a = 13.808 Å
Nd ×16 at 0.1552 0.6552 0.1552; neighbours 3 Co at 2.85 Å, 9 Nd at 3.52–3.73 Å, 3 Mg at 3.56 Å
Nd ×24 at 0.9380 0.7500 0.2500; neighbours 2 Mg at 3.35 Å, 2 Co at 3.52 Å, 10 Nd at 3.52–3.67 Å
Nd ×24 at 0.3126 0.5000 0.0000; neighbours 2 Co at 2.81 Å, 2 Mg at 3.58 Å, 10 Nd at 3.66–3.73 Å
Mg ×16 at 0.4214 0.4214 0.4214; neighbours 3 Mg at 3.07 Å, 9 Nd at 3.35–3.58 Å
Co ×16 at 0.8603 0.3603 0.3603; neighbours 9 Nd at 2.81–3.52 Å
Volume 164.5 Å³ per formula unit, formation energy −66 kJ/mol
Same arrangement of atoms: MgNd4Pt, Tm4NiCd, MgNd4Ru, Y4PdCd

### Mg14CoNi
Space group Amm2 (No. 38), 32 atoms in the conventional cell
Cell: a = 9.749 Å, b = 6.330 Å, c = 10.606 Å
Mg ×2 at 0.0000 0.0000 0.6626; neighbours 12 Mg at 3.03–3.35 Å
Mg ×2 at 0.0000 0.0000 0.1632; neighbours 12 Mg at 3.04–3.35 Å
Mg ×4 at 0.5000 0.7497 0.3838; neighbours 1 Ni at 2.69 Å, 2 Co at 2.72–3.47 Å, 8 Mg at 2.93–3.17 Å
Mg ×4 at 0.0000 0.7494 0.4188; neighbours 12 Mg at 3.03–3.41 Å
Mg ×8 at 0.7066 0.7488 0.5944; neighbours 1 Co at 2.70 Å, 1 Ni at 2.71 Å, 10 Mg at 3.01–3.41 Å
Mg ×4 at 0.7473 0.0000 0.8335; neighbours 11 Mg at 2.93–3.21 Å, 1 Co at 2.94 Å
Mg ×4 at 0.7477 0.0000 0.3353; neighbours 1 Ni at 2.93 Å, 11 Mg at 2.93–3.20 Å
Co ×2 at 0.5000 0.0000 0.6746; neighbours 10 Mg at 2.70–3.47 Å, 2 Ni at 3.17 Å
Ni ×2 at 0.5000 0.0000 0.1787; neighbours 8 Mg at 2.69–2.93 Å, 2 Co at 3.17 Å
Volume 327.3 Å³ per formula unit, formation energy 96 kJ/mol